Crystal structure (calculated, machine-learned potential, ±3 kJ/mol per atom)

V3O5F
Space group P1 (No. 1), 18 atoms in the conventional cell
Cell: a = 4.518 Å, b = 5.438 Å, c = 7.423 Å, α = 86.40 °, β = 88.12 °, γ = 88.47 °
V ×1; neighbours 5 O at 1.91–2.03 Å, 1 F at 2.02 Å
V ×1; neighbours 6 O at 1.95–2.04 Å
V ×1; neighbours 5 O at 1.83–1.96 Å, 1 F at 2.11 Å
V ×1; neighbours 5 O at 1.77–2.01 Å, 1 F at 2.07 Å, 1 V at 2.83 Å
V ×1; neighbours 4 O at 1.82–1.88 Å, 2 F at 2.08–2.13 Å
V ×1; neighbours 5 O at 1.77–2.01 Å, 1 F at 2.04 Å, 1 V at 2.83 Å
O ×1; neighbours 3 V at 1.84–2.01 Å
O ×1; neighbours 3 V at 1.82–2.01 Å
O ×1; neighbours 3 V at 1.88–1.91 Å
O ×1; neighbours 3 V at 1.83–2.04 Å
O ×1; neighbours 3 V at 1.77–2.02 Å
O ×1; neighbours 3 V at 1.88–1.96 Å
O ×1; neighbours 3 V at 1.85–2.03 Å
O ×1; neighbours 3 V at 1.84–1.96 Å
O ×1; neighbours 3 V at 1.77–2.01 Å
O ×1; neighbours 3 V at 1.91–1.97 Å
F ×1; neighbours 3 V at 2.04–2.11 Å
F ×1; neighbours 3 V at 2.02–2.13 Å
Volume 90.9 Å³ per formula unit, formation energy -2258 kJ/mol


Crystal structures (±0.7 kcal/mol per atom)

VOF3
Space group P2_1 (No. 4), 10 atoms in the conventional cell
Cell: a = 5.252 Å, b = 5.227 Å, c = 5.356 Å, β = 98.64 °
V ×2 at 0.2723 0.9098 0.2747; neighbours 1 O at 1.56 Å, 4 F at 1.73–2.47 Å
O ×2 at 0.1409 0.6658 0.1450; neighbours 1 V at 1.56 Å
F ×2 at 0.0231 0.0709 0.3828; neighbours 1 V at 1.73 Å
F ×2 at 0.5096 0.7849 0.5095; neighbours 2 V at 1.76–2.47 Å
F ×2 at 0.6111 0.5684 0.9673; neighbours 1 V at 1.73 Å
Volume 72.7 Å³ per formula unit, formation energy -304 kcal/mol

V3O5F
Space group P1 (No. 1), 18 atoms in the conventional cell
Cell: a = 5.401 Å, b = 5.402 Å, c = 7.150 Å, α = 71.67 °, β = 71.69 °, γ = 70.40 °
V ×1 at 0.3288 0.3266 0.1574; neighbours 5 O at 1.89–2.02 Å, 1 F at 2.06 Å
V ×1 at 0.6787 0.6705 0.3415; neighbours 5 O at 1.78–2.06 Å, 1 F at 2.06 Å
V ×1 at 0.3430 0.3477 0.6852; neighbours 4 O at 1.83–1.88 Å, 2 F at 2.09–2.14 Å
V ×1 at 0.6726 0.6770 0.8455; neighbours 6 O at 1.79–2.07 Å
V ×1 at 0.9966 0.9945 0.4903; neighbours 5 O at 1.91–2.00 Å, 1 F at 2.03 Å
V ×1 at 0.9935 0.9988 0.0104; neighbours 5 O at 1.81–1.99 Å, 1 F at 2.05 Å
O ×1 at 0.9520 0.3742 0.3327; neighbours 3 V at 1.78–2.01 Å
O ×1 at 0.6284 0.0333 0.6628; neighbours 3 V at 1.88–1.97 Å
O ×1 at 0.7645 0.7666 0.0298; neighbours 3 V at 1.79–2.06 Å
O ×1 at 0.8979 0.8995 0.2938; neighbours 3 V at 1.87–1.91 Å
O ×1 at 0.2340 0.2278 0.9630; neighbours 3 V at 1.85–1.97 Å
O ×1 at 0.5638 0.5676 0.6352; neighbours 3 V at 1.84–2.07 Å
O ×1 at 0.7119 0.2980 0.9903; neighbours 3 V at 1.81–2.02 Å
O ×1 at 0.3665 0.9634 0.3338; neighbours 3 V at 1.89–1.95 Å
O ×1 at 0.0339 0.6197 0.6650; neighbours 3 V at 1.83–2.00 Å
O ×1 at 0.3002 0.7035 0.9948; neighbours 3 V at 1.88–1.98 Å
F ×1 at 0.4312 0.4358 0.3683; neighbours 3 V at 2.06–2.09 Å
F ×1 at 0.1023 0.0955 0.7002; neighbours 3 V at 2.03–2.14 Å
Volume 90.7 Å³ per formula unit, formation energy -539 kcal/mol

V4O5F7
Space group P1 (No. 1), 16 atoms in the conventional cell
Cell: a = 5.109 Å, b = 5.220 Å, c = 8.721 Å, α = 105.50 °, β = 90.37 °, γ = 118.79 °
V ×1 at 0.7501 0.4700 0.2564; neighbours 3 O at 1.62–2.16 Å, 3 F at 1.91–1.95 Å
V ×1 at 0.4979 0.9949 0.5072; neighbours 3 F at 1.91 Å, 3 O at 1.92–2.00 Å
V ×1 at 0.2027 0.4942 0.7420; neighbours 2 O at 1.65 Å, 4 F at 1.85–2.14 Å
V ×1 at 0.9586 0.0026 0.0104; neighbours 2 O at 1.62–1.66 Å, 4 F at 1.86–2.13 Å
O ×1 at 0.8127 0.7881 0.1261; neighbours 2 V at 1.62–2.16 Å
O ×1 at 0.7139 0.2518 0.3662; neighbours 2 V at 1.62–2.00 Å
O ×1 at 0.8406 0.2547 0.0679; neighbours 2 V at 1.66–1.92 Å
O ×1 at 0.8368 0.2536 0.6784; neighbours 2 V at 1.65–1.92 Å
O ×1 at 0.2756 0.7285 0.6324; neighbours 2 V at 1.65–1.93 Å
F ×1 at 0.3226 0.2492 0.5811; neighbours 2 V at 1.92–1.95 Å
F ×1 at 0.3366 0.2706 0.1612; neighbours 2 V at 1.91–1.95 Å
F ×1 at 0.1782 0.7526 0.3246; neighbours 2 V at 1.92 Å
F ×1 at 0.1883 0.7546 0.9291; neighbours 2 V at 1.85–2.13 Å
F ×1 at 0.2259 0.2439 0.8689; neighbours 2 V at 1.97–2.04 Å
F ×1 at 0.6795 0.7392 0.8246; neighbours 2 V at 1.86–2.14 Å
F ×1 at 0.6798 0.7516 0.4235; neighbours 2 V at 1.91–1.95 Å
Volume 193.9 Å³ per formula unit, formation energy -1008 kcal/mol

V4OF11
Space group C2 (No. 5), 64 atoms in the conventional cell
Cell: a = 9.381 Å, b = 5.086 Å, c = 17.095 Å, β = 102.94 °
V ×4 at 0.9383 0.5448 0.8031; neighbours 1 O at 1.63 Å, 5 F at 1.92–2.02 Å
V ×4 at 0.9383 0.0646 0.3123; neighbours 5 F at 1.90–1.97 Å, 1 O at 1.99 Å
V ×4 at 0.3120 0.5530 0.9359; neighbours 6 F at 1.90–1.95 Å
V ×4 at 0.8126 0.5642 0.4374; neighbours 6 F at 1.90–1.95 Å
O ×4 at 0.0280 0.3761 0.2716; neighbours 2 V at 1.63–1.99 Å
F ×4 at 0.0235 0.8734 0.7767; neighbours 2 V at 1.91–1.95 Å
F ×4 at 0.2471 0.1772 0.7484; neighbours 2 V at 1.90–1.95 Å
F ×4 at 0.1196 0.4545 0.8762; neighbours 2 V at 1.93 Å
F ×4 at 0.2234 0.8505 0.9742; neighbours 2 V at 1.91–1.94 Å
F ×4 at 0.2209 0.3744 0.4716; neighbours 2 V at 1.91–1.95 Å
F ×4 at 0.3414 0.7661 0.8460; neighbours 2 V at 1.92–1.95 Å
F ×4 at 0.8464 0.7499 0.3468; neighbours 2 V at 1.90–1.97 Å
F ×2 at 0.5000 0.6553 0.0000; neighbours 2 V at 1.93 Å
F ×4 at 0.1234 0.9517 0.3758; neighbours 2 V at 1.92–1.94 Å
F ×4 at 0.6018 0.2575 0.1041; neighbours 2 V at 1.90–2.02 Å
F ×4 at 0.9032 0.2529 0.4030; neighbours 2 V at 1.91–1.95 Å
F ×2 at 0.0000 0.6773 0.5000; neighbours 2 V at 1.93 Å
Volume 198.7 Å³ per formula unit, formation energy -1140 kcal/mol

VOF3
Space group P1 (No. 1), 20 atoms in the conventional cell
Cell: a = 4.875 Å, b = 5.887 Å, c = 9.686 Å, α = 81.40 °, β = 75.92 °, γ = 84.28 °
V ×1 at 0.2037 0.4780 0.2074; neighbours 1 O at 1.60 Å, 4 F at 1.72–2.19 Å
V ×1 at 0.4722 0.9660 0.4717; neighbours 1 O at 1.56 Å, 4 F at 1.74–2.05 Å
V ×1 at 0.7263 0.4776 0.7239; neighbours 1 O at 1.56 Å, 4 F at 1.74–2.02 Å
V ×1 at 0.9673 0.9702 0.9665; neighbours 2 O at 1.56–2.12 Å, 3 F at 1.73–1.84 Å
O ×1 at 0.1010 0.6966 0.1084; neighbours 2 V at 1.60–2.12 Å
O ×1 at 0.4023 0.7629 0.4019; neighbours 1 V at 1.56 Å
O ×1 at 0.6463 0.2983 0.6391; neighbours 1 V at 1.56 Å
O ×1 at 0.8831 0.7951 0.8799; neighbours 1 V at 1.56 Å
F ×1 at 0.0852 0.5168 0.6572; neighbours 1 V at 1.74 Å
F ×1 at 0.1247 0.2512 0.1332; neighbours 1 V at 1.72 Å
F ×1 at 0.1964 0.0178 0.6186; neighbours 1 V at 1.74 Å
F ×1 at 0.3296 0.9984 0.9085; neighbours 1 V at 1.74 Å
F ×1 at 0.3638 0.2122 0.3576; neighbours 2 V at 1.80–2.19 Å
F ×1 at 0.4442 0.5088 0.8721; neighbours 1 V at 1.75 Å
F ×1 at 0.5612 0.5190 0.1657; neighbours 1 V at 1.72 Å
F ×1 at 0.6237 0.7531 0.6273; neighbours 2 V at 1.84–2.05 Å
F ×1 at 0.6918 0.9991 0.1159; neighbours 1 V at 1.73 Å
F ×1 at 0.8313 0.0110 0.4066; neighbours 1 V at 1.74 Å
F ×1 at 0.8739 0.2497 0.8706; neighbours 2 V at 1.84–2.02 Å
F ×1 at 0.9719 0.5179 0.3677; neighbours 1 V at 1.72 Å
Volume 66.5 Å³ per formula unit, formation energy -303 kcal/mol

W5O12F
Space group Pmma (No. 51), 36 atoms in the conventional cell
Cell: a = 17.671 Å, b = 3.772 Å, c = 6.243 Å
W ×4 at 0.6487 0.5000 0.2395; neighbours 6 O at 1.89–2.01 Å
W ×2 at 0.2500 0.5000 0.2097; neighbours 7 O at 1.89–2.10 Å
W ×4 at 0.0617 0.5000 0.2999; neighbours 6 O at 1.89–2.10 Å, 1 F at 2.17 Å
O ×4 at 0.1401 0.5000 0.0816; neighbours 3 W at 1.94–2.10 Å
O ×2 at 0.7500 0.5000 0.1122; neighbours 3 W at 1.96–2.01 Å
O ×4 at 0.6479 0.0000 0.2377; neighbours 2 W at 1.89 Å
O ×2 at 0.2500 0.0000 0.2100; neighbours 2 W at 1.89 Å
O ×4 at 0.0604 0.0000 0.2967; neighbours 2 W at 1.89 Å
O ×4 at 0.5480 0.5000 0.3789; neighbours 3 W at 1.98–2.02 Å
O ×4 at 0.1692 0.5000 0.4432; neighbours 3 W at 2.01–2.10 Å
F ×2 at 0.0000 0.5000 0.0000; neighbours 2 W at 2.17 Å
Volume 208.1 Å³ per formula unit, formation energy -874 kcal/mol

WOF4
Space group P2_1/c (No. 14), 48 atoms in the conventional cell
Cell: a = 7.382 Å, b = 9.897 Å, c = 9.946 Å, β = 111.31 °
W ×4 at 0.1318 0.3988 0.8423; neighbours 1 O at 1.67 Å, 5 F at 1.85–2.42 Å
W ×4 at 0.4304 0.8590 0.0781; neighbours 1 O at 1.66 Å, 5 F at 1.82–2.33 Å
O ×4 at 0.0059 0.0313 0.7369; neighbours 1 W at 1.67 Å
O ×4 at 0.5343 0.2934 0.2603; neighbours 1 W at 1.66 Å
F ×4 at 0.3412 0.2076 0.9458; neighbours 2 W at 1.90–2.42 Å
F ×4 at 0.2931 0.7293 0.9533; neighbours 1 W at 1.82 Å
F ×4 at 0.1182 0.2964 0.6835; neighbours 1 W at 1.85 Å
F ×4 at 0.0492 0.7838 0.6301; neighbours 1 W at 1.85 Å
F ×4 at 0.7870 0.9432 0.4640; neighbours 1 W at 1.85 Å
F ×4 at 0.7852 0.4628 0.4528; neighbours 1 W at 1.82 Å
F ×4 at 0.6237 0.5465 0.1511; neighbours 1 W at 1.86 Å
F ×4 at 0.5786 0.0253 0.1279; neighbours 2 W at 1.94–2.33 Å
Volume 84.6 Å³ per formula unit, formation energy -357 kcal/mol

WO2F
Space group P-1 (No. 2), 24 atoms in the conventional cell
Cell: a = 5.364 Å, b = 5.474 Å, c = 13.359 Å, α = 87.33 °, β = 89.35 °, γ = 61.24 °
W ×2 at 0.6724 0.6611 0.4172; neighbours 4 O at 1.88–1.91 Å, 2 F at 2.01 Å
W ×2 at 0.0201 0.9834 0.2514; neighbours 4 O at 1.85–1.94 Å, 2 F at 2.00 Å
W ×2 at 0.3755 0.2936 0.0840; neighbours 4 O at 1.80–1.89 Å, 2 F at 2.08 Å
O ×2 at 0.3494 0.8261 0.3314; neighbours 2 W at 1.87–1.89 Å
O ×1 at 0.0000 0.5000 0.5000; neighbours 2 W at 1.88 Å
O ×2 at 0.3151 0.8533 0.8347; neighbours 2 W at 1.80–1.94 Å
O ×2 at 0.8493 0.8237 0.3326; neighbours 2 W at 1.85–1.91 Å
O ×2 at 0.1716 0.1634 0.1646; neighbours 2 W at 1.87–1.90 Å
O ×1 at 0.5000 0.5000 0.5000; neighbours 2 W at 1.88 Å
O ×1 at 0.5000 0.5000 0.0000; neighbours 2 W at 1.89 Å
O ×1 at 0.5000 0.0000 0.0000; neighbours 2 W at 1.85 Å
F ×1 at 0.0000 0.5000 0.0000; neighbours 2 W at 2.08 Å
F ×2 at 0.1539 0.6775 0.6658; neighbours 2 W at 2.01 Å
F ×2 at 0.1877 0.6501 0.1665; neighbours 2 W at 2.00–2.08 Å
F ×1 at 0.5000 0.0000 0.5000; neighbours 2 W at 2.01 Å
Volume 57.2 Å³ per formula unit, formation energy -206 kcal/mol